Mixtures of solids and their lowest-energy products at 0 K (computed)

6 PdSe + 7 Ga = 3 Pd2Ga + 2 Ga2Se3
Formation energies (eV): PdSe −0.776; Ga 0.000; Pd2Ga −2.214; Ga2Se3 −3.712.
ΔE = 3×(−2.214) + 2×(−3.712) − 6×(−0.776) − 7×(0.000) ≈ −9.41 ± 0.7 eV

Rh2S3 + OsS2: no products of lower energy found

SrO + Re: no products of lower energy found

* * *

DyBr3 + WBr6: no products of lower energy found
EuSe + Re: no products of lower energy found

* * *

AuCl3 + 3 K = Au + 3 KCl
Formation energies (kJ/mol): AuCl3 -121; K 0; Au 0; KCl -437.
ΔE = 1×(0) + 3×(-437) − 1×(-121) − 3×(0) = -1190 ± 13 kJ/mol

GeS2 + 4 Cs = Ge + 2 Cs2S
Formation energies (kJ/mol): GeS2 -127.6; Cs 0.0; Ge 0.0; Cs2S -361.1.
ΔE = 1×(0.0) + 2×(-361.1) − 1×(-127.6) − 4×(0.0) ≈ -595 ± 20 kJ/mol

5 Y2Te3 + 10 La = 10 LaTe + Y8Te3 + 2 YTe
Formation energies (kJ/mol): Y2Te3 -811.8; La 0.0; LaTe -343.1; Y8Te3 -935.5; YTe -296.4.
ΔE = 10×(-343.1) + 1×(-935.5) + 2×(-296.4) − 5×(-811.8) − 10×(0.0) ≈ -900 ± 130 kJ/mol

SrS + Ga2S3 = SrGa2S4
Formation energies (kJ/mol): SrS -480; Ga2S3 -418; SrGa2S4 -961.
ΔE = 1×(-961) − 1×(-480) − 1×(-418) = -63 ± 15 kJ/mol

ThF4 + CeF4: no products of lower energy found

IrF4 + RuF4: no products of lower energy found

Ce2Se3 + Bi: no products of lower energy found

5 KF + Ho = 3 K + K2HoF5
Formation energies (kJ/mol): KF -568.1; Ho 0.0; K 0.0; K2HoF5 -2889.9.
ΔE = 3×(0.0) + 1×(-2889.9) − 5×(-568.1) − 1×(0.0) ≈ -49 ± 20 kJ/mol

* * *

ZrTe2 + SrTe: no products of lower energy found
3 Cs2O + Tl2O3 = 2 Cs3TlO3   -335 ± 20 kJ/mol
NaBr + Tl: no products of lower energy found
PaBr5 + CuBr2: no products of lower energy found
PbTe + Tm2Te3: no products of lower energy found
7 OsO2 + 10 Na2O = 3 Os + 4 Na5OsO6   -1146 ± 80 kJ/mol

* * *

Dy2Te3 + 2 La → Dy + DyTe + 2 LaTe   -46 ± 6 kcal/mol
12 PI3 + 9 Tc → 16 I2 + TcI4 + 4 Tc2P3   -217 ± 18 kcal/mol
2 NdF3 + 3 Sm → 2 Nd + 3 SmF2   -35 ± 5 kcal/mol
Al2Te3 + MgTe: no products of lower energy found

* * *

3 P2S5 + 9 ZrS2 → 2 P + 7 ZrS3 + 2 ZrP2S6   -255 ± 130 kJ/mol
LaBr3 + Nd: no products of lower energy found
3 PbSe + 2 Pm → 3 Pb + Pm2Se3   -785 ± 30 kJ/mol
5 Hg2I2 + 2 SbI3 → 5 HgI2 + Hg5Sb2I6   -44 ± 20 kJ/mol
3 WCl4 + 4 Lu → 3 W + 4 LuCl3   -2412 ± 40 kJ/mol
Li3N + YN: no products of lower energy found
2 SbI3 + 4 Co → 3 CoI2 + CoSb2   -78 ± 20 kJ/mol
Sb2Se3 + Yb2Se3: no products of lower energy found